# Polymorphs of Cs2NaGaF6 (calculated, machine-learned potential, ±1.5 kcal/mol)

1) Fm-3m, 159.9 Å³ per formula unit, energy above the lowest 1.2 kcal/mol
   Cs: 12 F at 3.06 Å
   Na: 6 F at 2.40 Å
   Ga: 6 F at 1.90 Å
   F: 1 Ga at 1.90 Å, 1 Na at 2.40 Å, 4 Cs at 3.06 Å
2) R-3m, 165.2 Å³ per formula unit, energy above the lowest 0.0 kcal/mol
   Cs: 12 F at 3.09–3.31 Å
   Cs: 12 F at 3.08–3.16 Å
   Na: 6 F at 2.24–2.34 Å
   Ga: 6 F at 1.90 Å
   Ga: 6 F at 1.89 Å
   F: 1 Ga at 1.90 Å, 1 Na at 2.24 Å, 4 Cs at 3.13–3.31 Å
   F: 1 Ga at 1.89 Å, 1 Na at 2.34 Å, 4 Cs at 3.08–3.10 Å

---

# Crystal structures (±1.2 kcal/mol per atom)

Cs2GeCl6
Space group Fm-3m (No. 225), 36 atoms in the conventional cell
Cell: a = 10.090 Å
Cs ×8 at 0.7500 0.2500 0.7500; neighbours 12 Cl at 3.57 Å
Ge ×4 at 0.5000 0.0000 0.0000; neighbours 6 Cl at 2.29 Å
Cl ×24 at 0.0000 0.2726 0.0000; neighbours 1 Ge at 2.29 Å, 4 Cs at 3.57 Å
Volume 256.8 Å³ per formula unit, formation energy −352 kcal/mol
Same arrangement of atoms: K2SnF6, Cs2SeCl6, Sr2FeH6, K2SiF6

---

NaAuZn2
Space group Fm-3m (No. 225), 16 atoms in the conventional cell
Cell: a = 6.389 Å
Na ×4 at 0.0000 0.5000 0.0000; neighbours 8 Zn at 2.77 Å, 6 Au at 3.19 Å
Zn ×8 at 0.2500 0.7500 0.2500; neighbours 4 Au at 2.77 Å, 4 Na at 2.77 Å
Au ×4 at 0.0000 0.0000 0.0000; neighbours 8 Zn at 2.77 Å, 6 Na at 3.19 Å
Volume 65.2 Å³ per formula unit, formation energy −12 kcal/mol
Same arrangement of atoms: TmCdHg2, NaLi2Bi, GdDyZn2, CePrHg2

---

LiTl4Al4O12
Space group P1 (No. 1), 21 atoms in the conventional cell
Cell: a = 5.211 Å, b = 5.405 Å, c = 7.731 Å, α = 94.37 °, β = 90.17 °, γ = 90.51 °
Li ×1 at 0.0269 0.8170 0.4039; neighbours 4 O at 1.78–2.01 Å
Al ×1 at 0.0041 0.5208 0.9882; neighbours 6 O at 1.86–2.18 Å
Al ×1 at 0.0030 0.4458 0.5177; neighbours 6 O at 1.87–2.06 Å
Al ×1 at 0.4913 0.0030 0.9921; neighbours 6 O at 1.90–2.12 Å
Al ×1 at 0.4980 0.9858 0.5064; neighbours 6 O at 1.87–2.01 Å
Tl ×1 at 0.9929 0.0068 0.7528; neighbours 11 O at 2.15–3.06 Å
Tl ×1 at 0.5046 0.5233 0.7362; neighbours 10 O at 2.16–3.10 Å
Tl ×1 at 0.5049 0.5381 0.2357; neighbours 10 O at 2.21–3.09 Å
Tl ×1 at 0.9882 0.0926 0.1935; neighbours 7 O at 2.20–3.02 Å
O ×1 at 0.9255 0.5039 0.2636; neighbours 1 Li at 2.01 Å, 2 Al at 2.05–2.18 Å, 3 Tl at 2.21–3.03 Å
O ×1 at 0.7898 0.7637 0.5632; neighbours 1 Li at 1.78 Å, 2 Al at 2.01–2.06 Å, 3 Tl at 2.16–3.09 Å
O ×1 at 0.7123 0.7156 0.9504; neighbours 2 Al at 1.89–1.95 Å, 4 Tl at 2.17–3.02 Å
O ×1 at 0.7811 0.2195 0.9587; neighbours 2 Al at 1.93–1.99 Å, 4 Tl at 2.20–3.02 Å
O ×1 at 0.7046 0.2659 0.5589; neighbours 2 Al at 1.87 Å, 2 Tl at 2.16–2.61 Å
O ×1 at 0.5945 0.9790 0.2560; neighbours 2 Al at 2.00–2.12 Å, 3 Tl at 2.20–3.08 Å
O ×1 at 0.4051 0.9828 0.7525; neighbours 2 Al at 1.90–1.97 Å, 4 Tl at 2.15–3.06 Å
O ×1 at 0.2067 0.7996 0.0449; neighbours 2 Al at 1.86–1.90 Å, 3 Tl at 2.21–2.83 Å
O ×1 at 0.3052 0.6628 0.4787; neighbours 1 Li at 1.79 Å, 2 Al at 1.99 Å, 2 Tl at 2.21–2.42 Å
O ×1 at 0.2863 0.2948 0.0429; neighbours 2 Al at 1.93–1.98 Å, 4 Tl at 2.22–3.03 Å
O ×1 at 0.1802 0.1477 0.4584; neighbours 2 Al at 1.89–1.93 Å, 1 Li at 1.97 Å, 2 Tl at 2.27–2.64 Å
O ×1 at 0.0947 0.4686 0.7537; neighbours 2 Al at 1.88 Å, 4 Tl at 2.16–3.10 Å
Volume 217.1 Å³ per formula unit, formation energy −965 kcal/mol

---

Na4YNbSi3O12
Space group R3c (No. 161), 126 atoms in the conventional cell
Cell: a = 9.262 Å, c = 21.689 Å
Na ×18 at 0.6391 0.0060 0.2438; neighbours 7 O at 2.34–2.96 Å
Na ×6 at 0.3333 0.6667 0.1638; neighbours 6 O at 2.41–2.47 Å
Y ×6 at 0.3333 0.6667 0.0193; neighbours 6 O at 2.13–2.24 Å
Nb ×6 at 0.3333 0.6667 0.3133; neighbours 6 O at 1.95–2.06 Å
Si ×18 at 0.2937 0.9862 0.2516; neighbours 4 O at 1.58–1.70 Å
O ×18 at 0.5390 0.6577 0.9799; neighbours 1 Si at 1.58 Å, 1 Y at 2.13 Å, 1 Na at 2.34 Å
O ×18 at 0.1415 0.6422 0.3592; neighbours 1 Si at 1.70 Å, 1 Nb at 1.95 Å, 2 Na at 2.83–2.96 Å
O ×18 at 0.3318 0.4764 0.0838; neighbours 1 Si at 1.60 Å, 1 Y at 2.24 Å, 3 Na at 2.40–2.69 Å
O ×18 at 0.2986 0.8113 0.2496; neighbours 1 Si at 1.64 Å, 1 Nb at 2.06 Å, 3 Na at 2.41–2.74 Å
Volume 268.6 Å³ per formula unit, formation energy −1414 kcal/mol
Same arrangement of atoms: Na4InNbSi3O12, Na4MgScP3O12, Na4ZnGaP3O12, Na4ZnScP3O12

---

Ta4Cr
Space group I4_1/amd (No. 141), 20 atoms in the conventional cell, origin choice 2
Cell: a = 7.671 Å, c = 6.138 Å
Ta ×16 at 0.0000 0.0434 0.7409; neighbours 2 Cr at 2.36–2.75 Å, 13 Ta at 2.78–3.84 Å
Cr ×4 at 0.5000 0.7500 0.8750; neighbours 8 Ta at 2.36–2.75 Å
Volume 90.3 Å³ per formula unit, formation energy 69 kcal/mol

---

LiCaSn
Space group P-6m2 (No. 187), 9 atoms in the conventional cell
Cell: a = 4.874 Å, c = 10.750 Å
Li ×2 at 0.3333 0.6667 0.3034; neighbours 4 Sn at 2.87–3.26 Å, 6 Ca at 3.17–3.52 Å
Li ×1 at 0.6667 0.3333 0.0000; neighbours 3 Sn at 2.81 Å, 6 Ca at 3.34 Å
Ca ×2 at 0.0000 0.0000 0.1670; neighbours 6 Li at 3.17–3.34 Å, 6 Sn at 3.34–3.46 Å, 2 Ca at 3.58 Å
Ca ×1 at 0.0000 0.0000 0.5000; neighbours 6 Sn at 3.22 Å, 6 Li at 3.52 Å, 2 Ca at 3.58 Å
Sn ×2 at 0.6667 0.3333 0.3540; neighbours 3 Li at 2.87 Å, 1 Sn at 3.14 Å, 6 Ca at 3.22–3.46 Å
Sn ×1 at 0.3333 0.6667 0.0000; neighbours 5 Li at 2.81–3.26 Å, 6 Ca at 3.34 Å
Volume 73.7 Å³ per formula unit, formation energy −42 kcal/mol
Same arrangement of atoms: LiYbPb

---

# Crystal structure (±0.05 eV per atom)

### CsNa2Ge17
Space group Fd-3m (No. 227), 160 atoms in the conventional cell, origin choice 2
Cell: a = 15.460 Å
Cs ×8 at 0.3750 0.3750 0.3750; neighbours 28 Ge at 4.13–4.22 Å
Na ×16 at 0.5000 0.2500 0.7500; neighbours 20 Ge at 3.35–3.53 Å
Ge ×8 at 0.3750 0.3750 0.8750; neighbours 4 Ge at 2.47 Å, 4 Na at 3.35 Å
Ge ×32 at 0.2826 0.4674 0.9674; neighbours 4 Ge at 2.47 Å, 3 Na at 3.44 Å, 1 Cs at 4.22 Å
Ge ×96 at 0.1298 0.4322 0.9322; neighbours 4 Ge at 2.48–2.50 Å, 2 Na at 3.53 Å, 2 Cs at 4.13–4.22 Å
Volume 461.9 Å³ per formula unit, formation energy -1.07 eV per formula unit

---

# Polymorphs of CsH3O2 (±0.9 kcal/mol)

A) Cc, 77.0 Å³ per formula unit, relative energy 0.0 kcal/mol
   Cs: 12 O at 2.96–3.87 Å
   H: 1 O at 0.97 Å
   H: 1 O at 1.01 Å
   H: 1 O at 1.01 Å
   O: 1 H at 0.97 Å, 6 Cs at 2.96–3.87 Å
   O: 2 H at 1.01 Å, 6 Cs at 3.07–3.77 Å

B) Amm2, 75.5 Å³ per formula unit, relative energy 1.0 kcal/mol
   Cs: 12 O at 3.20–3.56 Å
   H: 1 O at 0.97 Å
   H: 1 O at 1.01 Å
   O: 1 H at 0.97 Å, 6 Cs at 3.20–3.46 Å
   O: 2 H at 1.01 Å, 6 Cs at 3.27–3.56 Å

---

# Polymorphs of CsHF2 (±3 kJ/mol)

a) P4/mmm, 75.7 Å³ per formula unit, relative energy 8.5 kJ/mol; a = 3.828 Å, c = 5.165 Å
   Cs (0.000, 0.000, 0.500): 8 F at 3.07 Å
   H (0.500, 0.500, 0.000): no near neighbours
   F (0.500, 0.500, 0.219): 4 Cs at 3.07 Å
b) I4/mcm, 71.0 Å³ per formula unit, relative energy 0.0 kJ/mol; a = 6.069 Å, c = 7.714 Å
   Cs (0.500, 0.500, 0.750): 8 F at 3.06 Å
   H (0.000, 0.500, 0.500): no near neighbours
   F (0.868, 0.368, 0.500): 4 Cs at 3.06 Å

---

# Polymorphs of Cs2MgH4 (±5 kJ/mol)

A) Pnma, 156.2 Å³ per formula unit, relative energy 4.3 kJ/mol; a = 8.487 Å, b = 6.467 Å, c = 11.386 Å
   Cs (0.658, 0.250, 0.908): 11 H at 3.05–3.82 Å
   Cs (0.987, 0.250, 0.195): 9 H at 2.99–3.45 Å
   Mg (0.233, 0.250, 0.919): 4 H at 1.83 Å
   H (0.017, 0.250, 0.910): 1 Mg at 1.84 Å, 5 Cs at 3.05–3.82 Å
   H (0.308, 0.250, 0.071): 1 Mg at 1.84 Å, 5 Cs at 3.06–3.50 Å
   H (0.313, 0.482, 0.848): 1 Mg at 1.83 Å, 5 Cs at 2.99–3.54 Å
B) I4/mmm, 130.7 Å³ per formula unit, relative energy 0.0 kJ/mol; a = 4.233 Å, c = 14.594 Å
   Cs (0.500, 0.500, 0.148): 9 H at 3.00–3.21 Å
   Mg (0.000, 0.000, 0.000): 6 H at 1.93–2.12 Å
   H (0.500, 0.000, 0.500): 2 Mg at 2.12 Å, 4 Cs at 3.02 Å
   H (0.500, 0.500, 0.367): 1 Mg at 1.93 Å, 5 Cs at 3.00–3.21 Å

---

# Polymorphs of CsHSO4 (±7 meV/atom)

a) P2_1, 110.8 Å³ per formula unit, relative energy 0 meV/atom
   Cs: 12 O at 3.07–3.69 Å
   H: 1 O at 1.00 Å
   S: 4 O at 1.44–1.58 Å
   O: 1 H at 1.00 Å, 1 S at 1.58 Å, 3 Cs at 3.08–3.69 Å
   O: 1 S at 1.47 Å, 3 Cs at 3.16–3.68 Å
   O: 1 S at 1.44 Å, 3 Cs at 3.08–3.41 Å
   O: 1 S at 1.45 Å, 3 Cs at 3.07–3.23 Å
b) P2_1/c, 110.9 Å³ per formula unit, relative energy 0 meV/atom
   Cs: 12 O at 3.08–3.69 Å
   H: 1 O at 1.00 Å
   S: 4 O at 1.44–1.58 Å
   O: 1 S at 1.45 Å, 3 Cs at 3.08–3.23 Å
   O: 1 S at 1.44 Å, 3 Cs at 3.08–3.49 Å
   O: 1 S at 1.47 Å, 3 Cs at 3.15–3.69 Å
   O: 1 H at 1.00 Å, 1 S at 1.58 Å, 3 Cs at 3.09–3.68 Å
c) P2_1/c, 112.4 Å³ per formula unit, relative energy 4 meV/atom
   Cs: 11 O at 3.06–3.70 Å
   H: 1 O at 1.00 Å
   S: 4 O at 1.44–1.57 Å
   O: 1 H at 1.00 Å, 1 S at 1.57 Å, 3 Cs at 3.29–3.70 Å
   O: 1 S at 1.47 Å, 2 Cs at 3.13–3.39 Å
   O: 1 S at 1.44 Å, 3 Cs at 3.06–3.28 Å
   O: 1 S at 1.45 Å, 3 Cs at 3.07–3.21 Å

---

# Crystal structure (±0.05 eV per atom)

Cs2MgH4
Space group I4/mmm (No. 139), 14 atoms in the conventional cell
Cell: a = 4.233 Å, c = 14.594 Å
Cs ×4 at 0.5000 0.5000 0.1476; neighbours 9 H at 3.00–3.21 Å
Mg ×2 at 0.0000 0.0000 0.0000; neighbours 6 H at 1.93–2.12 Å
H ×4 at 0.5000 0.0000 0.5000; neighbours 2 Mg at 2.12 Å, 4 Cs at 3.02 Å
H ×4 at 0.5000 0.5000 0.3675; neighbours 1 Mg at 1.93 Å, 5 Cs at 3.00–3.21 Å
Volume 130.7 Å³ per formula unit, formation energy -2.30 eV per formula unit

---

# Polymorphs of CsMgH3 (±3 kJ/mol)

a) Pmmn, 83.4 Å³ per formula unit, relative energy 0.0 kJ/mol; a = 6.041 Å, b = 9.826 Å, c = 8.430 Å
   Cs: 12 H at 3.05–3.43 Å
   Mg: 6 H at 1.85–2.08 Å
   H: 1 to 3 Mg at 1.85–2.08 Å, 3 to 5 Cs at 3.05–3.43 Å
b) R-3m, 80.2 Å³ per formula unit, relative energy 0.1 kJ/mol; a = 6.152 Å, c = 22.029 Å
   Cs: 12 H at 3.08–3.19 Å
   Mg: 6 H at 1.96–2.04 Å
   H: 2 Mg at 1.96–2.04 Å, 4 Cs at 3.08–3.19 Å

---

# Crystal structure (±1.2 kcal/mol per atom)

### CsH2PO4
Space group P2_1/c (No. 14), 32 atoms in the conventional cell
Cell: a = 4.913 Å, b = 6.228 Å, c = 15.647 Å, β = 107.12 °
Cs ×4 at 0.2601 0.7523 0.6193; neighbours 13 O at 3.08–3.90 Å
P ×4 at 0.7893 0.2652 0.6286; neighbours 4 O at 1.50–1.58 Å
H ×4 at 0.3254 0.2577 0.5689; neighbours 1 O at 0.99 Å
H ×4 at 0.0464 0.5193 0.7661; neighbours 1 O at 1.01 Å
O ×4 at 0.0252 0.2586 0.5862; neighbours 1 P at 1.50 Å, 3 Cs at 3.11–3.35 Å
O ×4 at 0.5021 0.2527 0.5503; neighbours 1 H at 0.99 Å, 1 P at 1.57 Å, 4 Cs at 3.20–3.90 Å
O ×4 at 0.7874 0.4564 0.6874; neighbours 1 P at 1.51 Å, 3 Cs at 3.10–3.37 Å
O ×4 at 0.7803 0.0504 0.6818; neighbours 1 H at 1.01 Å, 1 P at 1.58 Å, 3 Cs at 3.08–3.42 Å
Volume 114.4 Å³ per formula unit, formation energy -381 kcal/mol